# Relaxed crystal structure (computed, from a machine-learned potential, ±3 kJ/mol per atom)

### Sn2S3
Space group Pnma (No. 62), 20 atoms in the conventional cell
Cell: a = 8.895 Å, b = 3.723 Å, c = 13.929 Å
Sn ×4 at 0.3360 0.7500 0.5520; neighbours 6 S at 2.49–2.59 Å
Sn ×4 at 0.9817 0.7500 0.3308; neighbours 6 S at 2.63–3.36 Å
S ×4 at 0.4804 0.7500 0.3931; neighbours 4 Sn at 2.56–3.12 Å
S ×4 at 0.8376 0.7500 0.5047; neighbours 5 Sn at 2.54–3.36 Å
S ×4 at 0.2153 0.7500 0.7137; neighbours 3 Sn at 2.49–2.63 Å
Volume 115.3 Å³ per formula unit, formation energy −251 kJ/mol